Crystal structures of Li3Mo3P4O16 (computed, ±17 kJ/mol)

A) P2_1, 304.1 Å³ per formula unit, relative energy 25.2 kJ/mol; a = 7.398 Å, b = 7.713 Å, c = 10.676 Å, β = 93.3 °
   Li: 5 O at 1.82–2.42 Å
   Mo: 5 to 6 O at 2.01–2.20 Å, 0 to 1 Mo at 2.51 Å
   P: 4 O at 1.47–1.60 Å
   O: 1 P at 1.47–1.60 Å, 0 to 2 Li at 1.82–2.42 Å, 0 to 2 Mo at 2.01–2.20 Å

B) P2_1/c, 290.7 Å³ per formula unit, relative energy 0.0 kJ/mol; a = 8.607 Å, b = 5.024 Å, c = 15.313 Å, β = 118.6 °
   Li: 4 O at 1.92–2.14 Å
   Mo: 6 O at 2.04–2.28 Å
   P: 4 O at 1.50–1.57 Å
   O: 1 P at 1.50–1.57 Å, 1 to 2 Mo at 2.04–2.28 Å, 0 to 2 Li at 1.92–2.14 Å

C) P1, 302.3 Å³ per formula unit, relative energy 8.8 kJ/mol; a = 7.763 Å, b = 8.821 Å, c = 13.245 Å, α = 90.4 °, β = 90.1 °, γ = 90.4 °
   Li: 5 O at 1.81–2.29 Å
   Mo: 5 to 6 O at 2.01–2.21 Å, 0 to 1 Mo at 2.49–2.53 Å
   P: 4 O at 1.47–1.61 Å
   O: 1 P at 1.47–1.61 Å, 0 to 2 Li at 1.81–2.29 Å, 0 to 2 Mo at 2.01–2.21 Å

* * *

Crystal structures of MoPO5 (±7 meV/atom)

1) P4/n, 80.2 Å³ per formula unit, relative energy 0 meV/atom
   Mo: 6 O at 1.67–2.55 Å
   P: 4 O at 1.53 Å
   O: 0 to 1 P at 1.53 Å, 1 to 2 Mo at 1.67–2.55 Å
2) Fdd2, 87.1 Å³ per formula unit, relative energy 89 meV/atom
   Mo: 6 O at 1.69–2.19 Å
   P: 4 O at 1.52–1.55 Å
   O: 0 to 1 P at 1.52–1.55 Å, 1 to 2 Mo at 1.69–2.19 Å
3) Cc, 85.0 Å³ per formula unit, relative energy 9 meV/atom
   Mo: 6 O at 1.67–2.37 Å
   P: 4 O at 1.53 Å
   O: 1 to 2 Mo at 1.67–2.37 Å, 0 to 1 P at 1.53 Å
4) Pna2_1, 109.0 Å³ per formula unit, relative energy 74 meV/atom
   Mo: 6 O at 1.71–2.19 Å
   P: 4 O at 1.52–1.55 Å
   O: 0 to 1 P at 1.52–1.55 Å, 1 to 2 Mo at 1.71–2.19 Å

* * *

Crystal structures of Mo3P4O16

A) P2_1, 279.7 Å³ per formula unit, energy above the lowest 95 meV/atom; a = 7.517 Å, b = 6.984 Å, c = 10.679 Å, β = 93.7 °
   Mo: 5 to 6 O at 1.86–2.27 Å, 0 to 1 Mo at 2.48 Å
   P: 4 O at 1.45–1.66 Å
   O: 1 P at 1.45–1.66 Å, 0 to 2 Mo at 1.86–2.27 Å
B) P2_1/c, 292.6 Å³ per formula unit, energy above the lowest 0 meV/atom; a = 8.549 Å, b = 5.045 Å, c = 15.403 Å, β = 118.3 °
   Mo: 6 O at 1.91–2.61 Å
   P: 4 O at 1.50–1.57 Å
   O: 1 P at 1.50–1.57 Å, 1 to 2 Mo at 1.91–2.61 Å
C) P1, 282.8 Å³ per formula unit, energy above the lowest 89 meV/atom; a = 7.033 Å, b = 8.996 Å, c = 13.413 Å, α = 91.1 °, β = 91.0 °, γ = 90.5 °
   Mo: 5 to 6 O at 1.85–2.35 Å, 0 to 1 Mo at 2.45–2.50 Å
   P: 4 O at 1.44–1.70 Å
   O: 1 P at 1.44–1.70 Å, 0 to 2 Mo at 1.85–2.35 Å

* * *

Crystal structures of MoP4O12 (±11 kJ/mol)

A) C2/c, 225.6 Å³ per formula unit, energy above the lowest 0.0 kJ/mol; a = 14.762 Å, b = 7.316 Å, c = 9.264 Å, β = 115.6 °
   Mo: 6 O at 1.94–2.05 Å
   P: 4 O at 1.45–1.61 Å
   O: 1 to 2 P at 1.45–1.61 Å, 0 to 1 Mo at 1.94–2.05 Å
B) P2_1/c, 233.8 Å³ per formula unit, energy above the lowest 20.5 kJ/mol; a = 9.154 Å, b = 13.134 Å, c = 7.778 Å, β = 90.7 °
   Mo: 6 O at 1.94–2.06 Å
   P: 4 O at 1.44–1.63 Å
   O: 1 to 2 P at 1.44–1.63 Å, 0 to 1 Mo at 1.94–2.06 Å
C) P2_1/c, 225.9 Å³ per formula unit, energy above the lowest 35.6 kJ/mol; a = 7.665 Å, b = 12.684 Å, c = 11.943 Å, β = 128.9 °
   Mo: 6 O at 1.96–2.05 Å
   P: 4 O at 1.45–1.61 Å
   O: 1 to 2 P at 1.45–1.61 Å, 0 to 1 Mo at 1.96–2.05 Å
D) C2/c, 211.7 Å³ per formula unit, energy above the lowest 36.4 kJ/mol; a = 11.727 Å, b = 8.288 Å, c = 9.868 Å, β = 118.0 °
   Mo: 6 O at 1.97–2.06 Å
   P: 4 O at 1.44–1.63 Å
   O: 1 to 2 P at 1.44–1.63 Å, 0 to 1 Mo at 1.97–2.06 Å

* * *

Crystal structures of LiMo2P3O12 (±7 meV/atom)

A) P2_1/c, 222.3 Å³ per formula unit, energy above the lowest 0 meV/atom; a = 8.464 Å, b = 8.764 Å, c = 14.533 Å, β = 124.4 °
   Li: 4 O at 1.95–2.01 Å
   Mo: 6 O at 1.93–2.08 Å
   P: 4 O at 1.50–1.55 Å
   O: 1 P at 1.50–1.55 Å, 1 Mo at 1.93–2.08 Å, 0 to 1 Li at 1.95–2.01 Å

B) P-1, 230.6 Å³ per formula unit, energy above the lowest 6 meV/atom; a = 8.339 Å, b = 8.387 Å, c = 8.909 Å, α = 62.7 °, β = 63.1 °, γ = 60.6 °
   Li: 4 O at 1.91–2.24 Å
   Mo: 6 O at 1.93–2.09 Å
   P: 4 O at 1.49–1.55 Å
   O: 1 P at 1.49–1.55 Å, 1 Mo at 1.93–2.09 Å, 0 to 1 Li at 1.91–2.24 Å

C) P-1, 230.1 Å³ per formula unit, energy above the lowest 5 meV/atom; a = 8.407 Å, b = 8.491 Å, c = 8.804 Å, α = 90.8 °, β = 118.0 °, γ = 119.1 °
   Li: 5 O at 1.93–2.44 Å
   Mo: 6 O at 1.95–2.09 Å
   P: 4 O at 1.49–1.55 Å
   O: 1 P at 1.49–1.55 Å, 0 to 1 Li at 1.93–2.44 Å, 1 Mo at 1.95–2.09 Å

D) P-1, 213.9 Å³ per formula unit, energy above the lowest 69 meV/atom; a = 4.789 Å, b = 4.831 Å, c = 20.194 Å, α = 85.6 °, β = 85.8 °, γ = 66.8 °
   Li: 4 O at 1.85–2.27 Å
   Mo: 6 O at 1.90–2.18 Å
   P: 4 O at 1.46–1.57 Å
   O: 1 P at 1.46–1.57 Å, 0 to 2 Mo at 1.90–2.18 Å, 0 to 1 Li at 1.85–2.27 Å

* * *

Relaxed crystal structure (±0.7 kcal/mol per atom)

### Li3Mo3P4O16
Space group P1 (No. 1), 78 atoms in the conventional cell
Cell: a = 7.763 Å, b = 8.821 Å, c = 13.245 Å, α = 90.41 °, β = 90.11 °, γ = 90.38 °
Li: neighbours 5 O at 1.81–2.29 Å
Mo: neighbours 5 to 6 O at 2.01–2.21 Å, 0 to 1 Mo at 2.49–2.53 Å
P: neighbours 4 O at 1.47–1.61 Å
O: neighbours 1 P at 1.47–1.61 Å, 0 to 2 Li at 1.81–2.29 Å, 0 to 2 Mo at 2.01–2.21 Å
Volume 302.3 Å³ per formula unit, formation energy -1376 kcal/mol

* * *

Relaxed crystal structures (±1.2 kcal/mol per atom)

Mo12P
Space group P1 (No. 1), 26 atoms in the conventional cell
Cell: a = 7.436 Å, b = 7.439 Å, c = 7.439 Å, α = 94.80 °, β = 94.72 °, γ = 94.84 °
Mo ×1 at 0.3887 0.5176 0.7024
Mo ×1 at 0.5182 0.7046 0.3898
Mo ×1 at 0.7012 0.3910 0.5174
Mo ×1 at 0.0843 0.7555 0.9878
Mo ×1 at 0.7555 0.9879 0.0851
Mo ×1 at 0.9887 0.0830 0.7572
Mo ×1 at 0.2456 0.8077 0.6467
Mo ×1 at 0.8079 0.6466 0.2456
Mo ×1 at 0.6472 0.2455 0.8077
Mo ×1 at 0.3677 0.0306 0.2857
Mo ×1 at 0.0305 0.2860 0.3673
Mo ×1 at 0.2859 0.3669 0.0289
Mo ×1 at 0.0309 0.9410 0.3712
Mo ×1 at 0.9413 0.3705 0.0310
Mo ×1 at 0.3713 0.0304 0.9410
Mo ×1 at 0.7061 0.0374 0.4430
Mo ×1 at 0.0338 0.4402 0.7046
Mo ×1 at 0.4417 0.7051 0.0355
Mo ×1 at 0.6254 0.3175 0.1688
Mo ×1 at 0.3176 0.1692 0.6253
Mo ×1 at 0.1695 0.6256 0.3170
Mo ×1 at 0.7351 0.6049 0.8842
Mo ×1 at 0.6059 0.8838 0.7355
Mo ×1 at 0.8842 0.7355 0.6057
P ×1 at 0.0815 0.0809 0.0819
P ×1 at 0.3746 0.3754 0.3739
Volume 203.5 Å³ per formula unit, formation energy 79 kcal/mol

---

Li2MnB5O10
Space group P2_1/c (No. 14), 72 atoms in the conventional cell
Cell: a = 7.007 Å, b = 15.204 Å, c = 6.802 Å, β = 97.12 °
Li ×4 at 0.9293 0.1623 0.5365
Li ×4 at 0.6270 0.9276 0.9189
Mn ×4 at 0.8615 0.1263 0.9864
B ×4 at 0.8023 0.0199 0.6049
B ×4 at 0.7581 0.7735 0.9669
B ×4 at 0.7254 0.4955 0.7543
B ×4 at 0.6520 0.6172 0.9705
B ×4 at 0.5799 0.2601 0.0537
O ×4 at 0.8845 0.8399 0.9773
O ×4 at 0.8916 0.0725 0.7473
O ×4 at 0.8043 0.8131 0.4892
O ×4 at 0.8295 0.4525 0.9126
O ×4 at 0.6939 0.4580 0.5706
O ×4 at 0.7676 0.2339 0.0721
O ×4 at 0.6990 0.9465 0.6339
O ×4 at 0.6468 0.5747 0.7787
O ×4 at 0.5659 0.7999 0.9296
O ×4 at 0.5357 0.3452 0.0173
Volume 179.8 Å³ per formula unit, formation energy -1063 kcal/mol

---

Lu2Te3O9
Space group P-1 (No. 2), 84 atoms in the conventional cell
Cell: a = 6.888 Å, b = 13.187 Å, c = 14.456 Å, α = 109.97 °, β = 90.57 °, γ = 100.19 °
Lu ×2 at 0.7537 0.5398 0.4653
Lu ×2 at 0.2483 0.9400 0.5272
Lu ×2 at 0.1667 0.7281 0.6623
Lu ×2 at 0.8203 0.7767 0.3302
Lu ×2 at 0.9214 0.6636 0.0743
Lu ×2 at 0.5128 0.7616 0.9696
Te ×2 at 0.7720 0.8261 0.5702
Te ×2 at 0.6440 0.1510 0.7065
Te ×2 at 0.9372 0.9705 0.2288
Te ×2 at 0.6409 0.6437 0.7258
Te ×2 at 0.7327 0.3541 0.5802
Te ×2 at 0.0429 0.8127 0.9326
Te ×2 at 0.5116 0.9658 0.8577
Te ×2 at 0.1348 0.5253 0.8082
Te ×2 at 0.6251 0.4203 0.8827
O ×2 at 0.8509 0.9121 0.4901
O ×2 at 0.0409 0.8486 0.6157
O ×2 at 0.7977 0.7043 0.4504
O ×2 at 0.5443 0.0373 0.5873
O ×2 at 0.5036 0.2552 0.6860
O ×2 at 0.8573 0.1854 0.6336
O ×2 at 0.7764 0.9407 0.3227
O ×2 at 0.8137 0.9947 0.7022
O ×2 at 0.9394 0.8189 0.1868
O ×2 at 0.6560 0.7850 0.8195
O ×2 at 0.4174 0.6388 0.6486
O ×2 at 0.8156 0.6678 0.6294
O ×2 at 0.3575 0.7785 0.5218
O ×2 at 0.5638 0.4461 0.5622
O ×2 at 0.0997 0.5976 0.5084
O ×2 at 0.0638 0.7208 0.8049
O ×2 at 0.8162 0.2525 0.9975
O ×2 at 0.8162 0.7220 0.9586
O ×2 at 0.3507 0.8892 0.7434
O ×2 at 0.6162 0.9124 0.1029
O ×2 at 0.3780 0.8920 0.9369
O ×2 at 0.0992 0.5078 0.6757
O ×2 at 0.3904 0.6075 0.8422
O ×2 at 0.8007 0.6136 0.2094
O ×2 at 0.5569 0.6711 0.0725
O ×2 at 0.8092 0.3315 0.8328
O ×2 at 0.7866 0.4912 0.0003
Volume 201.8 Å³ per formula unit, formation energy -724 kcal/mol

* * *

Average Li voltages between lowest structures, 0 K (±0.17 V)

| composition without Li | step | Li per unit of it | voltage against Li metal (V) |
| --- | --- | --- | --- |
| Mo2P3O12 | Mo2P3O12 to LiMo2P3O12 | 0 to 1 | 3.21 |
| Mo2P3O12 | LiMo2P3O12 to Li3Mo2P3O12 | 1 to 3 | 2.98 |
| Mo2P3O13 | Mo2P3O13 to LiMo2P3O13 | 0 to 1 | 3.85 |
| Mo3P3O16 | Mo3P3O16 to LiMo3P3O16 | 0 to 1 | 3.89 |